Ga2S3 with sulfides of the 3d metals (calculated, ±0.16 eV)

{"element": "Mn", "reaction": "MnS + Ga2S3 → MnGa2S4", "energy per formula unit of product (eV)": "-0.21", "change in volume (%)": "7.0"}
{"element": "Fe", "reaction": "FeS + Ga2S3 → Ga2FeS4", "energy per formula unit of product (eV)": "-0.16", "change in volume (%)": "2.6"}
{"element": "Co", "reaction": "CoS + Ga2S3 → CoGa2S4", "energy per formula unit of product (eV)": "-0.25", "change in volume (%)": "8.9"}
{"element": "Ni", "reaction": "NiS + Ga2S3 → NiGa2S4", "energy per formula unit of product (eV)": "-0.13", "change in volume (%)": "1.8"}
{"element": "Zn", "reaction": "ZnS + Ga2S3 → ZnGa2S4", "energy per formula unit of product (eV)": "-0.23", "change in volume (%)": "-0.8"}

MnS with sulfides of the alkali metals (±5 kcal/mol)

{"element": "K", "reaction": "K2S + 3 MnS ⟶ K2Mn3S4", "reaction energy per formula unit formed (kcal/mol)": "-21"}
{"element": "Rb", "reaction": "Rb2S + 3 MnS ⟶ Rb2Mn3S4", "reaction energy per formula unit formed (kcal/mol)": "-28"}
{"element": "Cs", "reaction": "Cs2S + 3 MnS ⟶ Cs2Mn3S4", "reaction energy per formula unit formed (kcal/mol)": "-33"}

MnS with sulfides of the lanthanides (±40 kJ/mol)

- Pr: reaction 3 Pr2S3 + MnS ⟶ Pr6MnS10, reaction energy per formula unit formed 69 kJ/mol
- Nd: reaction 3 Nd2S3 + MnS ⟶ Nd6MnS10, reaction energy per formula unit formed 68 kJ/mol
- Sm: reaction 3 Sm2S3 + MnS ⟶ Sm6MnS10, reaction energy per formula unit formed 68 kJ/mol

Cs2S with sulfides of the 3d metals (±20 kJ/mol)

element	reaction	reaction energy per formula unit formed (kJ/mol)
Mn	3 MnS + Cs2S -> Cs2Mn3S4	-138
Co	3 CoS + Cs2S -> Cs2Co3S4	-114
Ni	3 NiS + Cs2S -> Cs2Ni3S4	-166
Zn	3 ZnS + Cs2S -> Cs2Zn3S4	-104